# Relaxed crystal structures (calculated, ±0.03 eV per atom)

Cs2ZrW3O12
Space group C2 (No. 5), 36 atoms in the conventional cell
Cell: a = 12.668 Å, b = 7.447 Å, c = 7.340 Å, β = 124.58 °
Cs ×4 at 0.3705 0.4804 0.1207; neighbours 18 O at 3.09–4.03 Å
Zr ×2 at 0.0000 0.5164 0.5000; neighbours 6 O at 2.06–2.09 Å
W ×4 at 0.2468 0.7211 0.4773; neighbours 6 O at 1.79–2.16 Å
W ×2 at 0.0000 0.4643 0.0000; neighbours 6 O at 1.79–2.14 Å
O ×4 at 0.6889 0.4996 0.4393; neighbours 2 W at 1.79–2.16 Å, 3 Cs at 3.32–3.74 Å
O ×4 at 0.0635 0.5137 0.8301; neighbours 1 W at 1.86 Å, 1 Zr at 2.07 Å, 3 Cs at 3.21–4.03 Å
O ×4 at 0.8686 0.3166 0.4405; neighbours 1 W at 1.85 Å, 1 Zr at 2.09 Å, 3 Cs at 3.44–3.93 Å
O ×4 at 0.8732 0.6807 0.8104; neighbours 2 W at 1.79–2.14 Å, 3 Cs at 3.20–3.73 Å
O ×4 at 0.8647 0.7081 0.4323; neighbours 1 W at 1.87 Å, 1 Zr at 2.06 Å, 3 Cs at 3.09–3.81 Å
O ×4 at 0.8780 0.3094 0.8113; neighbours 2 W at 1.79–2.14 Å, 3 Cs at 3.38–3.82 Å
Volume 285.0 Å³ per formula unit, formation energy -46.48 eV per formula unit

Cs5YO4
Space group P2_1/c (No. 14), 40 atoms in the conventional cell
Cell: a = 11.647 Å, b = 12.968 Å, c = 7.364 Å, β = 100.34 °
Cs ×4 at 0.4988 0.0779 0.7450; neighbours 4 O at 2.83–3.13 Å
Cs ×4 at 0.3471 0.8216 0.6740; neighbours 4 O at 2.83–3.16 Å
Cs ×4 at 0.2789 0.3028 0.4886; neighbours 6 O at 3.03–3.69 Å
Cs ×4 at 0.1266 0.9320 0.9293; neighbours 4 O at 2.82–3.42 Å
Cs ×4 at 0.0057 0.1636 0.5958; neighbours 4 O at 3.04–3.17 Å
Y ×4 at 0.2416 0.4621 0.8862; neighbours 4 O at 2.13–2.17 Å
O ×4 at 0.4041 0.3900 0.8527; neighbours 1 Y at 2.16 Å, 5 Cs at 2.83–3.15 Å
O ×4 at 0.2451 0.6229 0.8084; neighbours 1 Y at 2.17 Å, 5 Cs at 2.83–3.17 Å
O ×4 at 0.2360 0.0437 0.6739; neighbours 1 Y at 2.13 Å, 6 Cs at 2.85–3.69 Å
O ×4 at 0.1024 0.3728 0.7315; neighbours 1 Y at 2.15 Å, 6 Cs at 2.82–3.42 Å
Volume 273.6 Å³ per formula unit, formation energy -19.02 eV per formula unit

Cs5YO4
Space group Pmmn (No. 59), 20 atoms in the conventional cell, origin choice 2
Cell: a = 8.419 Å, b = 9.671 Å, c = 6.891 Å
Cs ×8 at 0.5139 0.5630 0.2586; neighbours 4 O at 2.90–3.17 Å
Cs ×2 at 0.2500 0.7500 0.8431; neighbours 4 O at 2.83–3.33 Å
Y ×2 at 0.7500 0.7500 0.7815; neighbours 4 O at 2.16 Å
O ×4 at 0.7500 0.5612 0.9518; neighbours 1 Y at 2.17 Å, 5 Cs at 2.90–3.33 Å
O ×4 at 0.5314 0.7500 0.6174; neighbours 1 Y at 2.16 Å, 5 Cs at 2.83–3.17 Å
Volume 280.5 Å³ per formula unit, formation energy -18.82 eV per formula unit

CsYbO3
Space group Pm-3m (No. 221), 5 atoms in the conventional cell
Cell: a = 4.459 Å
Cs ×1 at 0.5000 0.5000 0.5000; neighbours 12 O at 3.15 Å
Yb ×1 at 0.0000 0.0000 0.0000; neighbours 6 O at 2.23 Å
O ×3 at 0.0000 0.0000 0.5000; neighbours 2 Yb at 2.23 Å, 4 Cs at 3.15 Å
Volume 88.7 Å³ per formula unit, formation energy -9.47 eV per formula unit

---

### Cs4ZnO3
Space group P2_1/c (No. 14), 32 atoms in the conventional cell
Cell: a = 7.084 Å, b = 18.388 Å, c = 6.986 Å, β = 115.59 °
Cs ×4 at 0.3460 0.9245 0.3449; neighbours 5 O at 2.94–3.63 Å
Cs ×4 at 0.2894 0.3032 0.3223; neighbours 5 O at 2.86–4.02 Å
Cs ×4 at 0.2054 0.4995 0.2930; neighbours 6 O at 2.87–3.91 Å
Cs ×4 at 0.8243 0.1957 0.2840; neighbours 4 O at 2.90–3.00 Å
Zn ×4 at 0.2123 0.1166 0.2109; neighbours 3 O at 1.90 Å
O ×4 at 0.4640 0.0940 0.1884; neighbours 1 Zn at 1.90 Å, 6 Cs at 2.87–3.52 Å
O ×4 at 0.1910 0.0996 0.4699; neighbours 1 Zn at 1.90 Å, 7 Cs at 2.87–4.02 Å
O ×4 at 0.9871 0.3374 0.4783; neighbours 1 Zn at 1.91 Å, 7 Cs at 2.86–3.91 Å
Volume 205.2 Å³ per formula unit, formation energy −11.49 eV per formula unit

### Cs2ZnO2
Space group P2_1/c (No. 14), 40 atoms in the conventional cell
Cell: a = 9.798 Å, b = 6.560 Å, c = 16.292 Å, β = 117.70 °
Cs ×4 at 0.3568 0.1749 0.5249; neighbours 5 O at 2.85–4.00 Å
Cs ×4 at 0.5754 0.1419 0.8375; neighbours 4 O at 2.91–3.08 Å
Cs ×4 at 0.9299 0.0720 0.3790; neighbours 8 O at 2.97–3.84 Å
Cs ×4 at 0.8165 0.9095 0.7388; neighbours 5 O at 2.90–3.80 Å
Zn ×4 at 0.7469 0.1309 0.1285; neighbours 3 O at 1.85–1.95 Å
Zn ×4 at 0.9155 0.4455 0.5408; neighbours 4 O at 2.00–2.03 Å
O ×4 at 0.3573 0.6872 0.3044; neighbours 1 Zn at 1.85 Å, 5 Cs at 2.91–3.10 Å
O ×4 at 0.8679 0.8786 0.9304; neighbours 2 Zn at 2.00 Å, 6 Cs at 2.93–3.81 Å
O ×4 at 0.2318 0.7227 0.9689; neighbours 2 Zn at 1.95–2.01 Å, 6 Cs at 2.85–4.00 Å
O ×4 at 0.8862 0.9102 0.1415; neighbours 2 Zn at 1.93–2.03 Å, 5 Cs at 2.90–3.84 Å
Volume 115.9 Å³ per formula unit, formation energy −7.71 eV per formula unit